Crystal structures (computed, ±6 kJ/mol per atom)

### SrTh3
Space group P6_3/mmc (No. 194), 8 atoms in the conventional cell
Cell: a = 7.387 Å, c = 5.982 Å
Sr ×2; neighbours 12 Th at 3.69–3.72 Å
Th ×6; neighbours 10 Th at 3.55–5.08 Å, 4 Sr at 3.69–3.72 Å
Volume 141.4 Å³ per formula unit, formation energy 110 kJ/mol
Same arrangement of atoms: KTh3

### Sr3Th
Space group Fm-3m (No. 225), 16 atoms in the conventional cell
Cell: a = 8.906 Å
Sr ×8; neighbours 4 Th at 3.86 Å, 10 Sr at 3.86–4.45 Å
Sr ×4; neighbours 8 Sr at 3.86 Å, 6 Th at 4.45 Å
Th ×4; neighbours 14 Sr at 3.86–4.45 Å
Volume 176.6 Å³ per formula unit, formation energy 145 kJ/mol
Same arrangement of atoms: ScCu3, Mn3Al, KAc3, YAg3

* * *

Crystal structures (±0.07 eV per atom)

SrTl
Space group Pm-3m (No. 221), 2 atoms in the conventional cell
Cell: a = 4.008 Å
Sr ×1 at 0.5000 0.5000 0.5000; neighbours 8 Tl at 3.47 Å, 6 Sr at 4.01 Å
Tl ×1 at 0.0000 0.0000 0.0000; neighbours 8 Sr at 3.47 Å
Volume 64.4 Å³ per formula unit, formation energy -1.08 eV per formula unit

Sr5Tl3
Space group I4/mcm (No. 140), 32 atoms in the conventional cell
Cell: a = 8.663 Å, c = 16.025 Å
Sr ×4 at 0.0000 0.0000 0.0000; neighbours 6 Tl at 3.45–4.01 Å, 8 Sr at 3.96 Å
Sr ×16 at 0.1729 0.6729 0.3544; neighbours 5 Tl at 3.44–3.62 Å, 11 Sr at 3.84–4.67 Å
Tl ×4 at 0.5000 0.5000 0.2500; neighbours 10 Sr at 3.62–4.01 Å
Tl ×8 at 0.3790 0.8790 0.5000; neighbours 1 Tl at 2.96 Å, 8 Sr at 3.44–3.48 Å
Volume 300.6 Å³ per formula unit, formation energy -3.43 eV per formula unit

SrTl3
Space group Pm-3m (No. 221), 4 atoms in the conventional cell
Cell: a = 4.842 Å
Sr ×1 at 0.5000 0.5000 0.5000; neighbours 12 Tl at 3.42 Å, 6 Sr at 4.84 Å
Tl ×3 at 0.5000 0.0000 0.0000; neighbours 4 Sr at 3.42 Å, 8 Tl at 3.42 Å
Volume 113.6 Å³ per formula unit, formation energy -1.44 eV per formula unit

SrTl3
Space group P6_3/mmc (No. 194), 8 atoms in the conventional cell
Cell: a = 7.028 Å, c = 5.274 Å
Sr ×2 at 0.6667 0.3333 0.2500; neighbours 12 Tl at 3.40–3.52 Å, 6 Sr at 4.84 Å
Tl ×6 at 0.3152 0.1576 0.7500; neighbours 6 Tl at 3.26–3.32 Å, 4 Sr at 3.40–3.52 Å
Volume 112.8 Å³ per formula unit, formation energy -1.51 eV per formula unit

SrTl2
Space group P6_3/mmc (No. 194), 6 atoms in the conventional cell
Cell: a = 5.018 Å, c = 8.104 Å
Sr ×2 at 0.0000 0.0000 0.2500; neighbours 12 Tl at 3.33–3.77 Å, 2 Sr at 4.05 Å
Tl ×4 at 0.3333 0.6667 0.4520; neighbours 4 Tl at 3.00–3.27 Å, 6 Sr at 3.33–3.77 Å
Volume 88.4 Å³ per formula unit, formation energy -1.49 eV per formula unit

Sr2ZnTl
Space group P4/mmm (No. 123), 4 atoms in the conventional cell
Cell: a = 5.623 Å, c = 3.917 Å
Sr ×2 at 0.5000 0.0000 0.5000; neighbours 4 Zn at 3.43 Å, 4 Tl at 3.43 Å, 6 Sr at 3.92–3.98 Å
Tl ×1 at 0.0000 0.0000 0.0000; neighbours 8 Sr at 3.43 Å
Zn ×1 at 0.5000 0.5000 0.0000; neighbours 8 Sr at 3.43 Å
Volume 123.8 Å³ per formula unit, formation energy -1.40 eV per formula unit

Sr3Tm
Space group P6_3/mmc (No. 194), 8 atoms in the conventional cell
Cell: a = 8.391 Å, c = 6.867 Å
Sr ×6 at 0.3362 0.1681 0.7500; neighbours 8 Sr at 4.16–4.23 Å, 4 Tm at 4.19 Å
Tm ×2 at 0.6667 0.3333 0.2500; neighbours 12 Sr at 4.19 Å
Volume 209.3 Å³ per formula unit, formation energy 0.79 eV per formula unit

Sr3U
Space group Pm-3m (No. 221), 4 atoms in the conventional cell
Cell: a = 5.709 Å
Sr ×3 at 0.5000 0.0000 0.0000; neighbours 4 U at 4.04 Å, 8 Sr at 4.04 Å
U ×1 at 0.5000 0.5000 0.5000; neighbours 12 Sr at 4.04 Å
Volume 186.1 Å³ per formula unit, formation energy 2.37 eV per formula unit